Relaxed crystal structures (computed, ±0.05 eV per atom)

### KHSeO4
Space group Pbca (No. 61), 112 atoms in the conventional cell
Cell: a = 8.680 Å, b = 9.897 Å, c = 19.227 Å
K ×8 at 0.8864 0.6733 0.3738; neighbours 9 O at 2.77–3.25 Å
K ×8 at 0.3736 0.8180 0.3817; neighbours 9 O at 2.69–3.01 Å
H ×8 at 0.9090 0.1092 0.4998; neighbours 1 O at 1.00 Å
H ×8 at 0.2283 0.5728 0.2794; neighbours 1 O at 1.01 Å
Se ×8 at 0.7540 0.9241 0.4966; neighbours 4 O at 1.61–1.72 Å
Se ×8 at 0.4813 0.5154 0.2947; neighbours 4 O at 1.61–1.72 Å
O ×8 at 0.7948 0.0946 0.4985; neighbours 1 H at 1.00 Å, 1 Se at 1.72 Å, 2 K at 2.86–2.97 Å
O ×8 at 0.9168 0.8435 0.4908; neighbours 1 Se at 1.63 Å, 2 K at 2.82–2.95 Å
O ×8 at 0.6688 0.8955 0.5697; neighbours 1 Se at 1.61 Å, 3 K at 2.77–3.01 Å
O ×8 at 0.6489 0.9039 0.4284; neighbours 1 Se at 1.61 Å, 3 K at 2.69–3.25 Å
O ×8 at 0.5674 0.5017 0.2194; neighbours 1 Se at 1.63 Å, 2 K at 2.71–2.93 Å
O ×8 at 0.3298 0.6222 0.2764; neighbours 1 H at 1.01 Å, 1 Se at 1.72 Å, 2 K at 2.83–2.97 Å
O ×8 at 0.4132 0.3735 0.3219; neighbours 1 Se at 1.61 Å, 2 K at 2.80–2.82 Å
O ×8 at 0.5825 0.5994 0.3500; neighbours 1 Se at 1.61 Å, 2 K at 2.78–2.89 Å
Volume 103.2 Å³ per formula unit, formation energy -9.04 eV per formula unit

---

### Ba2Fe2O5
Space group P4/mmm (No. 123), 9 atoms in the conventional cell
Cell: a = 3.961 Å, c = 8.067 Å
Ba ×1 at 0.5000 0.5000 0.0000; neighbours 8 O at 2.71 Å
Ba ×1 at 0.5000 0.5000 0.5000; neighbours 12 O at 2.80–2.95 Å
Fe ×2 at 0.0000 0.0000 0.2670; neighbours 5 O at 1.88–2.00 Å
O ×1 at 0.0000 0.0000 0.5000; neighbours 2 Fe at 1.88 Å, 4 Ba at 2.80 Å
O ×4 at 0.0000 0.5000 0.2292; neighbours 2 Fe at 2.00 Å, 4 Ba at 2.71–2.95 Å
Volume 126.6 Å³ per formula unit, formation energy -21.13 eV per formula unit

---

### MnSO6
Space group P2_1/c (No. 14), 32 atoms in the conventional cell
Cell: a = 5.416 Å, b = 11.827 Å, c = 8.399 Å, β = 122.76 °
Mn ×4 at 0.6200 0.1667 0.1811; neighbours 4 O at 1.56–1.81 Å
S ×4 at 0.8642 0.3652 0.0933; neighbours 4 O at 1.41–1.56 Å
O ×4 at 0.7864 0.4802 0.0460; neighbours 1 S at 1.41 Å
O ×4 at 0.1336 0.3345 0.2613; neighbours 1 S at 1.42 Å
O ×4 at 0.3972 0.6926 0.9105; neighbours 1 S at 1.56 Å, 1 Mn at 1.81 Å
O ×4 at 0.1363 0.8023 0.5704; neighbours 1 S at 1.56 Å, 1 Mn at 1.80 Å
O ×4 at 0.3176 0.1300 0.1472; neighbours 1 Mn at 1.56 Å
O ×4 at 0.2360 0.9166 0.8906; neighbours 1 Mn at 1.57 Å
Volume 113.1 Å³ per formula unit, formation energy -9.19 eV per formula unit

---

### Hf5As3
Space group Pnma (No. 62), 64 atoms in the conventional cell
Cell: a = 27.277 Å, b = 3.613 Å, c = 12.265 Å
Hf ×4 at 0.2279 0.2500 0.8865; neighbours 5 As at 2.61–2.75 Å, 10 Hf at 3.00–3.75 Å
Hf ×4 at 0.3236 0.2500 0.5445; neighbours 4 As at 2.66–2.87 Å, 10 Hf at 3.00–3.61 Å
Hf ×4 at 0.1020 0.2500 0.9294; neighbours 5 As at 2.62–2.79 Å, 10 Hf at 3.06–3.62 Å
Hf ×4 at 0.1228 0.2500 0.2135; neighbours 5 As at 2.75–3.13 Å, 11 Hf at 3.02–3.79 Å
Hf ×4 at 0.1380 0.2500 0.6550; neighbours 5 As at 2.69–3.05 Å, 10 Hf at 3.13–3.75 Å
Hf ×4 at 0.2602 0.2500 0.1673; neighbours 5 As at 2.69–2.82 Å, 11 Hf at 3.26–3.79 Å
Hf ×4 at 0.3493 0.2500 0.9482; neighbours 5 As at 2.66–2.73 Å, 10 Hf at 3.13–3.62 Å
Hf ×4 at 0.4559 0.2500 0.8035; neighbours 4 As at 2.64–2.83 Å, 10 Hf at 3.02–3.61 Å
Hf ×4 at 0.4668 0.2500 0.0844; neighbours 5 As at 2.74–3.02 Å, 11 Hf at 3.10–3.83 Å
Hf ×4 at 0.4973 0.2500 0.3889; neighbours 5 As at 2.75–3.03 Å, 11 Hf at 3.23–3.83 Å
As ×4 at 0.0494 0.2500 0.7510; neighbours 7 Hf at 2.62–2.78 Å
As ×4 at 0.0766 0.2500 0.4471; neighbours 9 Hf at 2.68–3.13 Å
As ×4 at 0.2205 0.2500 0.5105; neighbours 8 Hf at 2.69–2.86 Å
As ×4 at 0.3038 0.2500 0.7568; neighbours 7 Hf at 2.61–2.75 Å
As ×4 at 0.3390 0.2500 0.3158; neighbours 8 Hf at 2.71–2.84 Å
As ×4 at 0.4277 0.2500 0.5810; neighbours 9 Hf at 2.72–3.03 Å
Volume 151.1 Å³ per formula unit, formation energy -8.35 eV per formula unit

---

### Li11Mn12B12O36
Space group P1 (No. 1), 71 atoms in the conventional cell
Cell: a = 8.943 Å, b = 8.960 Å, c = 11.370 Å, α = 66.99 °, β = 88.94 °, γ = 60.16 °
Li: neighbours 4 O at 1.82–2.14 Å
Mn: neighbours 5 O at 1.88–2.32 Å
B: neighbours 3 O at 1.35–1.43 Å
O: neighbours 1 B at 1.35–1.43 Å, 0 to 2 Li at 1.82–2.14 Å, 1 to 2 Mn at 1.88–2.32 Å
Volume 709.5 Å³ per formula unit, formation energy -175.29 eV per formula unit

---

### Co2MnO4
Space group Fd-3m (No. 227), 56 atoms in the conventional cell, origin choice 2
Cell: a = 8.148 Å
Mn ×8 at 0.8750 0.8750 0.8750; neighbours 4 O at 1.99 Å
Co ×16 at 0.0000 0.2500 0.7500; neighbours 6 O at 1.91 Å
O ×32 at 0.2339 0.0161 0.5161; neighbours 3 Co at 1.91 Å, 1 Mn at 1.99 Å
Volume 67.6 Å³ per formula unit, formation energy -11.09 eV per formula unit

---

### BiSe
Space group P2_1/m (No. 11), 4 atoms in the conventional cell
Cell: a = 4.511 Å, b = 4.052 Å, c = 6.087 Å, β = 102.50 °
Bi ×2 at 0.2963 0.2500 0.7665; neighbours 6 Se at 2.95–3.19 Å
Se ×2 at 0.2044 0.2500 0.2712; neighbours 6 Bi at 2.95–3.19 Å
Volume 54.3 Å³ per formula unit, formation energy -0.37 eV per formula unit

---

### CuH4P2O4
Space group P2_1/c (No. 14), 22 atoms in the conventional cell
Cell: a = 7.099 Å, b = 5.289 Å, c = 6.140 Å, β = 98.13 °
Cu ×2 at 0.5000 0.5000 0.0000; neighbours 4 O at 1.94–1.97 Å
P ×4 at 0.7653 0.0448 0.1521; neighbours 2 H at 1.40 Å, 2 O at 1.51 Å
H ×4 at 0.9338 0.0229 0.2992; neighbours 1 P at 1.40 Å
H ×4 at 0.8040 0.9212 0.9625; neighbours 1 P at 1.40 Å
O ×4 at 0.7348 0.3236 0.1049; neighbours 1 P at 1.51 Å, 1 Cu at 1.94 Å
O ×4 at 0.6064 0.8958 0.2342; neighbours 1 P at 1.52 Å, 1 Cu at 1.97 Å
Volume 114.1 Å³ per formula unit, formation energy -12.14 eV per formula unit


Relaxed crystal structure (±1.2 kcal/mol per atom)

Li2Sm5Sn7
Space group P2_12_12_1 (No. 19), 56 atoms in the conventional cell
Cell: a = 6.145 Å, b = 13.500 Å, c = 17.057 Å
Li ×4 at 0.6136 0.7324 0.2269
Li ×4 at 0.9196 0.2695 0.0200
Sm ×4 at 0.6478 0.0034 0.2655
Sm ×4 at 0.8566 0.3196 0.5393
Sm ×4 at 0.8599 0.3241 0.2169
Sm ×4 at 0.1388 0.4993 0.0187
Sm ×4 at 0.1499 0.0767 0.1242
Sn ×4 at 0.5882 0.3797 0.3779
Sn ×4 at 0.6420 0.1503 0.1219
Sn ×4 at 0.6347 0.4382 0.0638
Sn ×4 at 0.6534 0.4434 0.6876
Sn ×4 at 0.7008 0.8092 0.3717
Sn ×4 at 0.8254 0.1886 0.3775
Sn ×4 at 0.1122 0.3741 0.3781
Volume 353.8 Å³ per formula unit, formation energy −256 kcal/mol